Crystal structure (calculated, from a machine-learned potential, ±0.03 eV per atom)

Cs4Ag4MgTi2S8
Space group P-42m (No. 111), 19 atoms in the conventional cell
Cell: a = 5.989 Å, c = 13.857 Å
Cs ×4 at 0.7610 0.7610 0.7554; neighbours 8 S at 3.50–3.73 Å
Mg ×1 at 0.0000 0.0000 0.5000; neighbours 4 S at 2.54 Å
Ti ×1 at 0.5000 0.5000 0.5000; neighbours 4 S at 2.57 Å
Ti ×1 at 0.5000 0.5000 0.0000; neighbours 4 S at 2.29 Å
Ag ×2 at 0.0000 0.5000 0.5000; neighbours 4 S at 2.56 Å
Ag ×2 at 0.0000 0.5000 0.0000; neighbours 4 S at 2.55 Å
S ×4 at 0.7519 0.7519 0.3966; neighbours 1 Mg at 2.54 Å, 2 Ag at 2.56 Å, 1 Ti at 2.57 Å, 4 Cs at 3.60–3.72 Å
S ×4 at 0.7158 0.7158 0.1001; neighbours 1 Ti at 2.29 Å, 2 Ag at 2.55 Å, 4 Cs at 3.50–3.73 Å
Volume 497.0 Å³ per formula unit, formation energy -20.77 eV per formula unit